Crystal structures of PdAuZn2 (calculated, ±3 kJ/mol)

1) P4/mmm, 58.2 Å³ per formula unit, relative energy 1.2 kJ/mol; a = 3.114 Å, c = 6.008 Å
   Zn (0.000, 0.000, 0.262): 4 Pd at 2.63 Å, 4 Au at 2.71 Å, 1 Zn at 2.86 Å
   Pd (0.500, 0.500, 0.500): 8 Zn at 2.63 Å, 2 Au at 3.00 Å, 4 Pd at 3.11 Å
   Au (0.500, 0.500, 0.000): 8 Zn at 2.71 Å, 2 Pd at 3.00 Å, 4 Au at 3.11 Å

2) Fm-3m, 58.1 Å³ per formula unit, relative energy 0.0 kJ/mol; a = 6.147 Å
   Zn (0.750, 0.250, 0.750): 4 Pd at 2.66 Å, 4 Au at 2.66 Å
   Pd (0.000, 0.000, 0.000): 8 Zn at 2.66 Å, 6 Au at 3.07 Å
   Au (0.500, 0.500, 0.500): 8 Zn at 2.66 Å, 6 Pd at 3.07 Å

* * *

Crystal structures of PrAuAs2 (±0.6 kcal/mol)

A) Cmce, 84.1 Å³ per formula unit, relative energy 0.3 kcal/mol; a = 5.734 Å, b = 5.763 Å, c = 20.369 Å
   Pr (0.000, 0.766, 0.118): 8 As at 2.99–3.19 Å, 4 Au at 3.37 Å, 4 Pr at 4.06 Å
   As (0.721, 0.500, 0.500): 1 As at 2.53 Å, 4 Pr at 3.12–3.19 Å
   As (0.000, 0.265, 0.160): 4 Au at 2.74–2.75 Å, 4 Pr at 2.99–3.01 Å
   Au (0.750, 0.482, 0.750): 4 As at 2.74–2.75 Å, 4 Au at 2.87 Å, 4 Pr at 3.37 Å
B) Pbcm, 84.5 Å³ per formula unit, relative energy 0.0 kcal/mol; a = 5.780 Å, b = 20.346 Å, c = 5.751 Å
   Pr (0.515, 0.116, 0.250): 8 As at 3.00–3.22 Å, 4 Au at 3.39 Å, 4 Pr at 4.07 Å
   Pr (0.016, 0.379, 0.250): 8 As at 2.99–3.18 Å, 4 Au at 3.33 Å, 4 Pr at 4.07 Å
   As (0.222, 0.501, 0.528): 2 As at 2.55–2.58 Å, 4 Pr at 3.07–3.22 Å
   As (0.015, 0.160, 0.250): 4 Au at 2.73–2.75 Å, 4 Pr at 2.99–3.03 Å
   As (0.515, 0.341, 0.250): 4 Au at 2.74 Å, 4 Pr at 2.99–3.00 Å
   Au (0.234, 0.750, 0.500): 4 As at 2.73–2.76 Å, 4 Au at 2.87–2.90 Å, 4 Pr at 3.33–3.41 Å
   Au (0.731, 0.750, 0.500): 4 As at 2.74 Å, 4 Au at 2.87–2.90 Å, 4 Pr at 3.34–3.39 Å

* * *

Relaxed crystal structure (±1.2 kcal/mol per atom)

PrAu3Al7
Space group R-3c (No. 167), 66 atoms in the conventional cell
Cell: a = 8.053 Å, c = 21.037 Å
Pr ×6 at 0.0000 0.0000 0.0000; neighbours 6 Au at 3.25 Å, 12 Al at 3.31–3.36 Å
Al ×36 at 0.2060 0.0105 0.8630; neighbours 3 Au at 2.57–2.66 Å, 5 Al at 2.80–2.88 Å, 2 Pr at 3.31–3.36 Å
Al ×6 at 0.3333 0.6667 0.9167; neighbours 3 Au at 2.59 Å, 6 Al at 2.88 Å
Au ×18 at 0.0000 0.3217 0.7500; neighbours 7 Al at 2.57–2.66 Å, 2 Pr at 3.25 Å
Volume 196.9 Å³ per formula unit, formation energy -139 kcal/mol
Same arrangement of atoms: GdAu3Al7, SmAu3Al7, LuAu3Al7, HoAu3Al7

* * *

Crystal structures of RbKAu2 (±7 meV/atom)

a) Fm-3m, 127.2 Å³ per formula unit, energy above the lowest 2 meV/atom
   K: 8 Au at 3.46 Å, 6 Rb at 3.99 Å
   Rb: 8 Au at 3.46 Å, 6 K at 3.99 Å
   Au: 4 K at 3.46 Å, 4 Rb at 3.46 Å

b) Amm2, 124.2 Å³ per formula unit, energy above the lowest 0 meV/atom
   K: 8 Au at 3.38–3.54 Å, 4 Rb at 3.64–4.60 Å, 2 K at 3.99 Å
   Rb: 8 Au at 3.41–3.52 Å, 4 K at 3.64–4.60 Å, 2 Rb at 3.99 Å
   Au: 1 Au at 3.02 Å, 4 K at 3.38–3.54 Å, 4 Rb at 3.41–3.52 Å

* * *

Relaxed crystal structures (±0.7 kcal/mol per atom)

RbAu3Se2
Space group P-3m1 (No. 164), 6 atoms in the conventional cell
Cell: a = 6.011 Å, c = 5.280 Å
Rb ×1 at 0.0000 0.0000 0.5000
Au ×3 at 0.0000 0.5000 0.0000
Se ×2 at 0.3333 0.6667 0.6730
Volume 165.2 Å³ per formula unit, formation energy -52 kcal/mol
Same arrangement of atoms: CsAu3Se2, CsAu3S2

---

KMg30AlO32
Space group P4/mmm (No. 123), 64 atoms in the conventional cell
Cell: a = 8.437 Å, c = 8.398 Å
K ×1 at 0.0000 0.0000 0.5000
Mg ×2 at 0.5000 0.0000 0.0000
Mg ×2 at 0.5000 0.0000 0.5000
Mg ×1 at 0.5000 0.5000 0.0000
Mg ×1 at 0.5000 0.5000 0.5000
Mg ×8 at 0.2530 0.0000 0.2506
Mg ×8 at 0.2502 0.5000 0.2508
Mg ×4 at 0.2504 0.2504 0.0000
Mg ×4 at 0.2517 0.2517 0.5000
Al ×1 at 0.0000 0.0000 0.0000
O ×4 at 0.0000 0.2401 0.0000
O ×4 at 0.0000 0.2729 0.5000
O ×4 at 0.5000 0.2490 0.0000
O ×4 at 0.5000 0.2539 0.5000
O ×8 at 0.2493 0.2493 0.2494
O ×2 at 0.0000 0.0000 0.2163
O ×4 at 0.5000 0.0000 0.2430
O ×2 at 0.5000 0.5000 0.2476
Volume 597.9 Å³ per formula unit, formation energy -4518 kcal/mol
Same arrangement of atoms: Mg30HfVO32

---

MgWF5
Space group P2_1/c (No. 14), 28 atoms in the conventional cell
Cell: a = 5.017 Å, b = 10.259 Å, c = 7.479 Å, β = 108.92 °
Mg ×4 at 0.0249 0.0065 0.2210
W ×4 at 0.6038 0.7567 0.3684
F ×4 at 0.9245 0.8856 0.3883
F ×4 at 0.8529 0.5993 0.4881
F ×4 at 0.6339 0.4120 0.2432
F ×4 at 0.7360 0.1356 0.1758
F ×4 at 0.6463 0.6601 0.1318
Volume 91.0 Å³ per formula unit, formation energy -447 kcal/mol

* * *

Crystal structures of Rb3AuF6 (±1.5 kcal/mol)

1) P-1, 332.0 Å³ per formula unit, relative energy 1.6 kcal/mol; a = 7.076 Å, b = 7.092 Å, c = 7.188 Å, α = 74.1 °, β = 73.7 °, γ = 89.5 °
   Rb (0.000, 0.500, 0.000): 6 F at 2.64–3.23 Å
   Rb (0.500, 0.000, 0.000): 6 F at 2.64–3.19 Å
   Rb (0.000, 0.000, 0.500): 6 F at 2.67–2.89 Å
   Au (0.000, 0.000, 0.000): 4 F at 1.93 Å
   F (0.934, 0.213, 0.800): 1 Au at 1.93 Å, 3 Rb at 2.89–3.19 Å
   F (0.212, 0.213, 0.132): 3 Rb at 2.64–2.67 Å
   F (0.215, 0.937, 0.797): 1 Au at 1.93 Å, 3 Rb at 2.89–3.23 Å

2) Fm-3m, 200.8 Å³ per formula unit, relative energy 0.0 kcal/mol; a = 9.296 Å
   Rb (0.750, 0.750, 0.250): 12 F at 3.30 Å
   Rb (0.500, 0.500, 0.500): 6 F at 2.57 Å
   Au (0.500, 0.000, 0.500): 6 F at 2.08 Å
   F (0.000, 0.000, 0.224): 1 Au at 2.08 Å, 5 Rb at 2.57–3.30 Å

* * *

Isostructural RbK2AuL6, L = F, Cl and Br, Fm-3m (No. 225) (±3 kJ/mol per atom)

compound: RbK2AuF6, RbK2AuCl6, RbK2AuBr6
a (Å): 9.259, 10.862, 11.394
volume per formula unit (Å³): 198.5, 320.4, 369.8
energy of formation (kJ/mol): -2000, -1246, -977

* * *

Isostructural Rb2AAuCl6, A = La, Ce, Sm and Dy, Fm-3m (No. 225) (±0.03 eV/atom)

compound,a (Å),energy of formation (eV/atom)
Rb2LaAuCl6,10.854,-1.904
Rb2CeAuCl6,10.792,-1.906
Rb2SmAuCl6,10.668,-1.907
Rb2DyAuCl6,10.574,-1.932